Ce bromides (calculated, ±3 kJ/mol per atom of the compound)

compound,Br per Ce,formation energy per Ce (kJ/mol),formation energy per Br (kJ/mol)
Ce2Br5,2.50,−717,−287
CeBr3,3.00,−865,−288

2 Ce2Br5 + Br2 -> 4 CeBr3: −592 ± 30 kJ/mol, or −296 per Br

Ce hydrides (±1.2 kcal/mol per atom of the compound)

compound  H per Ce  formation energy per Ce (kcal/mol)  formation energy per H (kcal/mol)
CeH2      2.00      -47                                 -24
Ce2H5     2.50      -53                                 -21
CeH3      3.00      -56                                 -19

4 CeH2 + H2 -> 2 Ce2H5: -22 ± 17 kcal/mol, or -11 per H

Co oxides (±0.7 kcal/mol per atom of the compound)

compound  O per Co  formation energy per Co (kcal/mol)  formation energy per O (kcal/mol)
CoO       1.00      -56                                 -56
Co3O4     1.33      -74                                 -55